Relaxed crystal structures (calculated, from a machine-learned potential, ±1.2 kcal/mol per atom)

### NaMg2Tl
Space group F-43m (No. 216), 16 atoms in the conventional cell
Cell: a = 7.230 Å
Na ×4 at 0.5000 0.0000 0.0000; neighbours 10 Mg at 3.13–3.61 Å, 4 Tl at 3.13 Å
Mg ×4 at 0.2500 0.7500 0.7500; neighbours 4 Mg at 3.13 Å, 4 Na at 3.13 Å
Mg ×4 at 0.5000 0.5000 0.0000; neighbours 4 Tl at 3.13 Å, 4 Mg at 3.13 Å, 6 Na at 3.61 Å
Tl ×4 at 0.2500 0.7500 0.2500; neighbours 4 Na at 3.13 Å, 4 Mg at 3.13 Å
Volume 94.5 Å³ per formula unit, formation energy -3 kcal/mol
Same arrangement of atoms: AuRe2Se, Li2AgAl, LiYCd2

### NaMg6V
Space group P-6m2 (No. 187), 8 atoms in the conventional cell
Cell: a = 6.322 Å, c = 5.087 Å
Na ×1 at 0.6667 0.3333 0.0000; neighbours 12 Mg at 3.15 Å
Mg ×3 at 0.4969 0.9938 0.5000; neighbours 8 Mg at 3.10–3.22 Å, 2 Na at 3.15 Å, 2 V at 3.16 Å
Mg ×3 at 0.1594 0.3188 0.0000; neighbours 8 Mg at 3.02–3.30 Å, 2 V at 3.08 Å, 2 Na at 3.16 Å
V ×1 at 0.0000 0.0000 0.5000; neighbours 12 Mg at 3.08–3.16 Å
Volume 176.1 Å³ per formula unit, formation energy 37 kcal/mol
Same arrangement of atoms: Mg6CrFe, LiMg6Nb, LiMg6Ti, CaMg6Ti